Crystal structures (calculated, ±0.05 eV/atom)

AgCr5S8
Space group P2_1/m (No. 11), 28 atoms in the conventional cell
Cell: a = 5.954 Å, b = 6.868 Å, c = 12.368 Å, β = 96.51 °
Cr ×2 at 0.4592 0.2500 0.7787; neighbours 6 S at 2.38–2.47 Å
Cr ×2 at 0.0000 0.5000 0.0000; neighbours 6 S at 2.38–2.41 Å
Cr ×4 at 0.9316 0.4972 0.7639; neighbours 6 S at 2.33–2.52 Å
Cr ×2 at 0.4575 0.7500 0.7786; neighbours 6 S at 2.35–2.46 Å
Ag ×2 at 0.3637 0.2500 0.5281; neighbours 4 S at 2.40–2.65 Å
S ×2 at 0.2533 0.2500 0.3356; neighbours 3 Cr at 2.33–2.35 Å, 1 Ag at 2.40 Å
S ×2 at 0.1352 0.2500 0.8869; neighbours 5 Cr at 2.41–2.50 Å
S ×4 at 0.7412 0.4978 0.3268; neighbours 3 Cr at 2.36–2.40 Å, 1 Ag at 2.62 Å
S ×4 at 0.6481 0.5001 0.8875; neighbours 4 Cr at 2.38–2.40 Å
S ×2 at 0.2515 0.7500 0.3408; neighbours 3 Cr at 2.33–2.39 Å, 1 Ag at 2.65 Å
S ×2 at 0.1343 0.7500 0.8861; neighbours 5 Cr at 2.41–2.52 Å
Volume 251.2 Å³ per formula unit, formation energy -0.817 eV/atom

CaPtGa3
Space group I4mm (No. 107), 10 atoms in the conventional cell
Cell: a = 4.174 Å, c = 10.953 Å
Ca ×2 at 0.5000 0.5000 0.4995; neighbours 12 Ga at 3.17–3.48 Å, 4 Pt at 3.22 Å, 4 Ca at 4.17 Å
Ga ×4 at 0.5000 0.0000 0.2449; neighbours 2 Pt at 2.51 Å, 6 Ga at 2.65–2.95 Å, 4 Ca at 3.40–3.48 Å
Ga ×2 at 0.0000 0.0000 0.3937; neighbours 1 Pt at 2.45 Å, 4 Ga at 2.65 Å, 4 Ca at 3.17 Å
Pt ×2 at 0.5000 0.5000 0.1170; neighbours 5 Ga at 2.45–2.51 Å, 4 Ca at 3.22 Å
Volume 95.4 Å³ per formula unit, formation energy -0.661 eV/atom
Same arrangement of atoms: YbAuGa3, BaZnIn3

TlScMo2O8
Space group Pnma (No. 62), 48 atoms in the conventional cell
Cell: a = 14.848 Å, b = 5.816 Å, c = 8.789 Å
Sc ×4 at 0.1101 0.2500 0.8024; neighbours 6 O at 2.07–2.10 Å
Tl ×4 at 0.6252 0.7500 0.0605; neighbours 5 O at 2.65–3.00 Å
Mo ×4 at 0.2170 0.7500 0.9992; neighbours 4 O at 1.72–1.79 Å
Mo ×4 at 0.9625 0.7500 0.7893; neighbours 4 O at 1.72–1.79 Å
O ×4 at 0.8558 0.7500 0.7130; neighbours 1 Mo at 1.72 Å
O ×8 at 0.0219 0.9967 0.7193; neighbours 1 Mo at 1.79 Å, 1 Sc at 2.10 Å, 1 Tl at 2.98 Å
O ×8 at 0.8008 0.9950 0.1095; neighbours 1 Mo at 1.78 Å, 1 Sc at 2.09 Å, 1 Tl at 3.00 Å
O ×4 at 0.4576 0.7500 0.5107; neighbours 1 Mo at 1.76 Å, 1 Sc at 2.09 Å
O ×4 at 0.6771 0.2500 0.9044; neighbours 1 Mo at 1.79 Å, 1 Sc at 2.07 Å
O ×4 at 0.1364 0.7500 0.1391; neighbours 1 Mo at 1.72 Å, 1 Tl at 2.65 Å
Volume 189.7 Å³ per formula unit, formation energy -2.310 eV/atom